Crystal structure (computed, from a machine-learned potential, ±0.7 kcal/mol per atom)

N2S3O5
Space group P2_1/c (No. 14), 40 atoms in the conventional cell
Cell: a = 8.106 Å, b = 9.843 Å, c = 7.620 Å, β = 112.51 °
S ×4; neighbours 2 N at 1.54 Å
S ×4; neighbours 3 O at 1.41–1.63 Å, 1 N at 1.64 Å
S ×4; neighbours 3 O at 1.41–1.63 Å, 1 N at 1.64 Å
N ×4; neighbours 2 S at 1.54–1.64 Å
N ×4; neighbours 2 S at 1.54–1.64 Å
O ×4; neighbours 1 S at 1.41 Å
O ×4; neighbours 2 S at 1.63 Å
O ×4; neighbours 1 S at 1.41 Å
O ×4; neighbours 1 S at 1.41 Å
O ×4; neighbours 1 S at 1.41 Å
Volume 140.4 Å³ per formula unit, formation energy -134 kcal/mol

* * *

Crystal structures (±0.9 kcal/mol per atom)

### NS2O
Space group P-1 (No. 2), 16 atoms in the conventional cell
Cell: a = 4.098 Å, b = 7.713 Å, c = 10.199 Å, α = 110.58 °, β = 92.75 °, γ = 102.34 °
S ×2 at 0.2675 0.9790 0.6397; neighbours 1 N at 1.69 Å, 1 S at 2.02 Å
S ×2 at 0.0084 0.2052 0.2833; neighbours 1 N at 1.68 Å, 1 S at 2.02 Å
S ×2 at 0.7393 0.6422 0.3142; neighbours 1 O at 1.46 Å, 1 N at 1.53 Å
S ×2 at 0.1193 0.7503 0.9742; neighbours 1 O at 1.46 Å, 1 N at 1.54 Å
N ×2 at 0.2264 0.8536 0.8732; neighbours 2 S at 1.54–1.68 Å
N ×2 at 0.1385 0.1793 0.7210; neighbours 2 S at 1.53–1.69 Å
O ×2 at 0.8076 0.5986 0.9255; neighbours 1 S at 1.46 Å
O ×2 at 0.5118 0.6543 0.4213; neighbours 1 S at 1.46 Å
Volume 73.0 Å³ per formula unit, formation energy -6 kcal/mol

### N3S2O6
Space group Cc (No. 9), 44 atoms in the conventional cell
Cell: a = 13.589 Å, b = 7.990 Å, c = 6.938 Å, β = 94.27 °
S ×4 at 0.6780 0.1965 0.8636; neighbours 2 O at 1.43 Å
S ×4 at 0.3995 0.0247 0.7585; neighbours 2 O at 1.43 Å, 1 N at 1.50 Å
N ×4 at 0.5125 0.7581 0.8843; neighbours 1 O at 1.11 Å
N ×4 at 0.4460 0.5545 0.5610; neighbours 1 O at 1.15 Å
N ×4 at 0.4898 0.9909 0.8894; neighbours 1 S at 1.50 Å
O ×4 at 0.5935 0.2617 0.3817; neighbours 1 N at 1.11 Å
O ×4 at 0.8675 0.9616 0.9903; neighbours 1 N at 1.15 Å
O ×4 at 0.6868 0.0775 0.7113; neighbours 1 S at 1.43 Å
O ×4 at 0.3362 0.8934 0.6815; neighbours 1 S at 1.43 Å
O ×4 at 0.6169 0.3406 0.8224; neighbours 1 S at 1.44 Å
O ×4 at 0.3737 0.1928 0.7058; neighbours 1 S at 1.43 Å
Volume 187.8 Å³ per formula unit, formation energy -64 kcal/mol

### NS2O9
Space group P-1 (No. 2), 24 atoms in the conventional cell
Cell: a = 6.434 Å, b = 7.699 Å, c = 8.829 Å, α = 72.52 °, β = 78.63 °, γ = 89.67 °
S ×2 at 0.2544 0.7467 0.6886; neighbours 3 O at 1.41 Å
S ×2 at 0.7831 0.7484 0.3764; neighbours 2 O at 1.43 Å
N ×2 at 0.6798 0.4275 0.8482; neighbours 2 O at 1.19 Å
O ×2 at 0.1298 0.6770 0.8470; neighbours 1 S at 1.41 Å
O ×2 at 0.4791 0.7506 0.6644; neighbours 1 S at 1.42 Å
O ×2 at 0.6990 0.5904 0.3498; neighbours 1 S at 1.43 Å
O ×2 at 0.7983 0.9944 0.9212; neighbours 1 O at 1.21 Å
O ×2 at 0.7553 0.9627 0.8046; neighbours 1 O at 1.21 Å
O ×2 at 0.1566 0.8101 0.5534; neighbours 1 S at 1.41 Å
O ×2 at 0.7194 0.9215 0.2865; neighbours 1 S at 1.44 Å
O ×2 at 0.5309 0.3327 0.9341; neighbours 1 N at 1.19 Å
O ×2 at 0.7960 0.4252 0.7247; neighbours 1 N at 1.20 Å
Volume 204.1 Å³ per formula unit, formation energy -186 kcal/mol

### N2SO4
Space group P2_12_12_1 (No. 19), 28 atoms in the conventional cell
Cell: a = 6.049 Å, b = 8.417 Å, c = 9.564 Å
S ×4 at 0.7566 0.6192 0.8363; neighbours 4 O at 1.47 Å
N ×4 at 0.8686 0.8541 0.4484; neighbours 1 N at 1.10 Å
N ×4 at 0.2241 0.6438 0.6213; neighbours 1 N at 1.10 Å
O ×4 at 0.7956 0.4926 0.7338; neighbours 1 S at 1.47 Å
O ×4 at 0.7240 0.7780 0.7767; neighbours 1 S at 1.47 Å
O ×4 at 0.5621 0.5513 0.9058; neighbours 1 S at 1.47 Å
O ×4 at 0.4436 0.8455 0.0711; neighbours 1 S at 1.47 Å
Volume 121.7 Å³ per formula unit, formation energy -67 kcal/mol

### N6S7O8
Space group P-42_1m (No. 113), 42 atoms in the conventional cell
Cell: a = 11.640 Å, c = 4.838 Å
S ×2 at 0.5000 0.0000 0.9263; neighbours 2 N at 1.69 Å
S ×8 at 0.5385 0.2148 0.6096; neighbours 2 O at 1.41 Å, 2 N at 1.64–1.71 Å
S ×4 at 0.2376 0.7376 0.7986; neighbours 2 N at 1.54 Å
N ×8 at 0.6373 0.2980 0.7429; neighbours 2 S at 1.54–1.64 Å
N ×4 at 0.4191 0.9191 0.7112; neighbours 3 S at 1.69–1.71 Å
O ×8 at 0.5473 0.2205 0.3175; neighbours 1 S at 1.42 Å
O ×8 at 0.2623 0.0666 0.7439; neighbours 1 S at 1.41 Å
Volume 327.8 Å³ per formula unit, formation energy -128 kcal/mol

### N2S3O14
Space group Cc (No. 9), 76 atoms in the conventional cell
Cell: a = 19.354 Å, b = 7.078 Å, c = 7.504 Å, β = 101.47 °
S ×4 at 0.5001 0.2250 0.2289; neighbours 4 O at 1.41–1.57 Å
S ×4 at 0.6447 0.1830 0.3835; neighbours 4 O at 1.43–1.70 Å
S ×4 at 0.8551 0.6830 0.2293; neighbours 4 O at 1.43–1.70 Å
N ×4 at 0.6530 0.6560 0.3822; neighbours 2 O at 1.11 Å
N ×4 at 0.8473 0.1564 0.2253; neighbours 2 O at 1.11 Å
O ×4 at 0.5609 0.0976 0.3365; neighbours 2 S at 1.57–1.70 Å
O ×4 at 0.9389 0.5981 0.2731; neighbours 2 S at 1.57–1.70 Å
O ×4 at 0.6824 0.0084 0.4078; neighbours 1 S at 1.43 Å
O ×4 at 0.8173 0.5084 0.2100; neighbours 1 S at 1.43 Å
O ×4 at 0.6473 0.2962 0.5434; neighbours 1 S at 1.44 Å
O ×4 at 0.8505 0.7930 0.3874; neighbours 1 S at 1.44 Å
O ×4 at 0.6508 0.2923 0.2256; neighbours 1 S at 1.44 Å
O ×4 at 0.8509 0.7955 0.0679; neighbours 1 S at 1.44 Å
O ×4 at 0.5003 0.2152 0.0410; neighbours 1 S at 1.41 Å
O ×4 at 0.5000 0.4032 0.3155; neighbours 1 S at 1.42 Å
O ×4 at 0.5950 0.6800 0.3502; neighbours 1 N at 1.11 Å
O ×4 at 0.9052 0.1809 0.2499; neighbours 1 N at 1.11 Å
O ×4 at 0.7109 0.6297 0.4146; neighbours 1 N at 1.12 Å
O ×4 at 0.7894 0.1297 0.2009; neighbours 1 N at 1.12 Å
Volume 251.8 Å³ per formula unit, formation energy -387 kcal/mol

### ScNS2O8
Space group P1 (No. 1), 12 atoms in the conventional cell
Cell: a = 5.100 Å, b = 5.101 Å, c = 8.051 Å, α = 78.50 °, β = 78.31 °, γ = 60.07 °
Sc ×1 at 0.0095 0.0032 0.0166; neighbours 6 O at 2.01–2.17 Å
S ×1 at 0.7235 0.7131 0.7955; neighbours 4 O at 1.44–1.60 Å
S ×1 at 0.2985 0.2953 0.2197; neighbours 4 O at 1.41–1.49 Å
N ×1 at 0.8554 0.9486 0.5100; neighbours 1 O at 1.35 Å
O ×1 at 0.9468 0.7695 0.8439; neighbours 1 S at 1.44 Å, 1 Sc at 2.16 Å
O ×1 at 0.7734 0.4054 0.8425; neighbours 1 S at 1.44 Å, 1 Sc at 2.17 Å
O ×1 at 0.2658 0.6012 0.1467; neighbours 1 S at 1.49 Å, 1 Sc at 2.01 Å
O ×1 at 0.4133 0.9410 0.8403; neighbours 1 S at 1.44 Å, 1 Sc at 2.17 Å
O ×1 at 0.0739 0.2611 0.1452; neighbours 1 S at 1.49 Å, 1 Sc at 2.01 Å
O ×1 at 0.6059 0.0682 0.1477; neighbours 1 S at 1.49 Å, 1 Sc at 2.01 Å
O ×1 at 0.7771 0.7346 0.5917; neighbours 1 N at 1.35 Å, 1 S at 1.60 Å
O ×1 at 0.2569 0.2588 0.4002; neighbours 1 S at 1.41 Å
Volume 176.6 Å³ per formula unit, formation energy -431 kcal/mol

### U4N4S2O21
Space group P-1 (No. 2), 62 atoms in the conventional cell
Cell: a = 8.187 Å, b = 8.198 Å, c = 17.417 Å, α = 96.98 °, β = 97.27 °, γ = 115.51 °
U ×2 at 0.5568 0.0973 0.6648; neighbours 7 O at 1.79–2.48 Å
U ×2 at 0.0967 0.5575 0.6650; neighbours 7 O at 1.79–2.48 Å
U ×2 at 0.4496 0.8962 0.8400; neighbours 7 O at 1.77–2.40 Å
U ×2 at 0.8954 0.4498 0.8399; neighbours 7 O at 1.77–2.40 Å
S ×2 at 0.2626 0.7359 0.9999; neighbours 4 O at 1.47 Å
S ×2 at 0.7350 0.2633 0.4999; neighbours 4 O at 1.47 Å
N ×2 at 0.6760 0.6725 0.4373; neighbours 1 O at 1.07 Å
N ×2 at 0.1948 0.1942 0.9969
N ×2 at 0.3874 0.3876 0.8446
N ×2 at 0.6340 0.6345 0.6678
O ×2 at 0.6070 0.2614 0.5527; neighbours 1 S at 1.47 Å, 1 U at 2.48 Å
O ×2 at 0.2619 0.6074 0.5533; neighbours 1 S at 1.49 Å, 1 U at 2.48 Å
O ×2 at 0.2597 0.6094 0.0533; neighbours 1 S at 1.47 Å, 1 U at 2.36 Å
O ×2 at 0.6100 0.2584 0.0533; neighbours 1 S at 1.47 Å, 1 U at 2.36 Å
O ×2 at 0.3654 0.8486 0.7049; neighbours 3 U at 2.23–2.39 Å
O ×2 at 0.8478 0.3664 0.7050; neighbours 3 U at 2.23–2.39 Å
O ×2 at 0.0781 0.6769 0.9521; neighbours 1 S at 1.47 Å, 1 U at 2.34 Å
O ×2 at 0.6774 0.0781 0.9522; neighbours 1 S at 1.48 Å, 1 U at 2.34 Å
O ×2 at 0.6761 0.0781 0.4535; neighbours 1 S at 1.47 Å, 1 U at 2.42 Å
O ×2 at 0.0786 0.6751 0.4530; neighbours 1 S at 1.47 Å, 1 U at 2.42 Å
O ×2 at 0.6366 0.1525 0.7912; neighbours 3 U at 2.15–2.40 Å
O ×2 at 0.1518 0.6375 0.7912; neighbours 3 U at 2.15–2.40 Å
O ×2 at 0.4133 0.2116 0.6733; neighbours 1 U at 1.80 Å
O ×2 at 0.2122 0.4152 0.6745; neighbours 1 U at 1.80 Å
O ×2 at 0.5856 0.7829 0.8204; neighbours 1 U at 1.77 Å
O ×2 at 0.7814 0.5852 0.8202; neighbours 1 U at 1.77 Å
O ×2 at 0.3180 0.0104 0.8656; neighbours 1 U at 1.77 Å
O ×2 at 0.0105 0.3187 0.8657; neighbours 1 U at 1.77 Å
O ×2 at 0.6905 0.9860 0.6345; neighbours 1 U at 1.79 Å
O ×2 at 0.9844 0.6897 0.6334; neighbours 1 U at 1.79 Å
O ×2 at 0.7902 0.7859 0.4764; neighbours 1 N at 1.07 Å
Volume 513.0 Å³ per formula unit, formation energy -1034 kcal/mol